# Relaxed crystal structures (calculated, machine-learned potential, ±0.03 eV/atom)

### LiNiO2
Space group P1 (No. 1), 32 atoms in the conventional cell
Cell: a = 5.697 Å, b = 5.706 Å, c = 7.964 Å, α = 90.21 °, β = 90.11 °, γ = 91.25 °
Li ×1 at 0.2501 0.2470 0.2511; neighbours 6 O at 1.98–2.06 Å
Li ×1 at 0.7503 0.7520 0.7491; neighbours 6 O at 1.99–2.05 Å
Li ×1 at 0.2518 0.2503 0.7491; neighbours 6 O at 1.99–2.05 Å
Li ×1 at 0.7471 0.7502 0.2511; neighbours 6 O at 1.98–2.06 Å
Li ×1 at 0.7494 0.2515 0.2528; neighbours 6 O at 1.92–2.21 Å
Li ×1 at 0.2517 0.7492 0.7467; neighbours 6 O at 2.08–2.18 Å
Li ×1 at 0.5021 0.0023 0.9985; neighbours 6 O at 2.08–2.19 Å
Li ×1 at 0.9973 0.4966 0.5005; neighbours 6 O at 1.94–2.19 Å
Ni ×1 at 0.5016 0.4989 0.9995; neighbours 6 O at 1.99–2.07 Å
Ni ×1 at 0.9987 0.0019 0.9996; neighbours 6 O at 2.00–2.06 Å
Ni ×1 at 0.5017 0.4984 0.4998; neighbours 6 O at 1.99–2.06 Å
Ni ×1 at 0.9984 0.0014 0.4999; neighbours 6 O at 1.94–2.08 Å
Ni ×1 at 0.7518 0.2526 0.7478; neighbours 6 O at 1.90–2.06 Å
Ni ×1 at 0.2472 0.7465 0.2514; neighbours 6 O at 1.86–1.90 Å
Ni ×1 at 0.5010 0.0011 0.4993; neighbours 6 O at 1.89–2.06 Å
Ni ×1 at 0.0001 0.5002 0.0023; neighbours 6 O at 1.86–1.90 Å
O ×1 at 0.5142 0.0148 0.7381; neighbours 2 Ni at 1.90 Å, 4 Li at 2.03–2.11 Å
O ×1 at 0.0119 0.5119 0.2377; neighbours 2 Ni at 1.88 Å, 4 Li at 2.06–2.10 Å
O ×1 at 0.9903 0.4905 0.7669; neighbours 2 Ni at 1.88–1.90 Å, 4 Li at 2.05–2.12 Å
O ×1 at 0.4825 0.9819 0.2594; neighbours 2 Ni at 1.88–1.92 Å, 4 Li at 2.03–2.14 Å
O ×1 at 0.7679 0.2658 0.0066; neighbours 4 Ni at 1.86–2.06 Å, 2 Li at 1.97–2.11 Å
O ×1 at 0.2462 0.7410 0.4850; neighbours 4 Ni at 1.86–2.08 Å, 2 Li at 1.97–2.08 Å
O ×1 at 0.7517 0.2554 0.4943; neighbours 2 Li at 1.92–1.94 Å, 4 Ni at 2.01–2.04 Å
O ×1 at 0.2361 0.7390 0.0133; neighbours 4 Ni at 1.90–2.07 Å, 2 Li at 2.11 Å
O ×1 at 0.2611 0.2245 0.4996; neighbours 3 Ni at 1.89–2.06 Å, 3 Li at 1.98–2.18 Å
O ×1 at 0.7687 0.7310 0.0012; neighbours 3 Ni at 1.88–2.00 Å, 3 Li at 2.00–2.19 Å
O ×1 at 0.5171 0.4854 0.7487; neighbours 3 Ni at 1.91–2.00 Å, 3 Li at 2.00–2.16 Å
O ×1 at 0.0182 0.9779 0.2568; neighbours 3 Ni at 1.88–2.06 Å, 3 Li at 2.00–2.21 Å
O ×1 at 0.2321 0.2700 0.0010; neighbours 3 Ni at 1.88–2.00 Å, 3 Li at 2.00–2.19 Å
O ×1 at 0.7383 0.7751 0.4994; neighbours 3 Ni at 1.89–2.05 Å, 3 Li at 1.98–2.19 Å
O ×1 at 0.9850 0.0179 0.7426; neighbours 3 Ni at 1.91–2.05 Å, 3 Li at 2.00–2.18 Å
O ×1 at 0.4787 0.5179 0.2508; neighbours 3 Ni at 1.87–2.01 Å, 3 Li at 2.00–2.19 Å
Volume 32.4 Å³ per formula unit, formation energy -1.517 eV/atom

### LiNiO2
Space group P-1 (No. 2), 16 atoms in the conventional cell
Cell: a = 5.628 Å, b = 5.628 Å, c = 5.685 Å, α = 119.45 °, β = 119.20 °, γ = 90.46 °
Li ×1 at 0.0000 0.5000 0.0000; neighbours 6 O at 1.99–2.05 Å
Li ×1 at 0.0000 0.0000 0.5000; neighbours 6 O at 2.09–2.20 Å
Li ×1 at 0.0000 0.5000 0.5000; neighbours 6 O at 1.94–2.20 Å
Li ×1 at 0.5000 0.0000 0.0000; neighbours 6 O at 1.99–2.04 Å
Ni ×1 at 0.0000 0.0000 0.0000; neighbours 6 O at 2.02–2.07 Å
Ni ×1 at 0.5000 0.5000 0.5000; neighbours 6 O at 1.87–1.89 Å
Ni ×1 at 0.5000 0.0000 0.5000; neighbours 6 O at 1.89–2.06 Å
Ni ×1 at 0.5000 0.5000 0.0000; neighbours 6 O at 1.94–2.07 Å
O ×2 at 0.2765 0.7493 0.5007; neighbours 2 Ni at 1.89 Å, 4 Li at 2.04–2.11 Å
O ×2 at 0.7234 0.2387 0.9624; neighbours 3 Ni at 1.89–2.07 Å, 3 Li at 1.99–2.20 Å
O ×2 at 0.7249 0.7252 0.9615; neighbours 3 Ni at 1.89–2.03 Å, 3 Li at 2.00–2.20 Å
O ×2 at 0.2535 0.2675 0.4929; neighbours 4 Ni at 1.87–2.07 Å, 2 Li at 1.94–2.09 Å
Volume 32.3 Å³ per formula unit, formation energy -1.519 eV/atom

### Li5Ni7O12
Space group C2 (No. 5), 48 atoms in the conventional cell
Cell: a = 4.973 Å, b = 8.562 Å, c = 9.513 Å, β = 99.84 °
Li ×4 at 0.7486 0.0869 0.2510; neighbours 6 O at 2.00–2.19 Å
Li ×4 at 0.7472 0.9130 0.7478; neighbours 6 O at 2.00–2.20 Å
Li ×2 at 0.5000 0.5848 0.0000; neighbours 6 O at 2.04–2.07 Å
Ni ×2 at 0.5000 0.4155 0.5000; neighbours 6 O at 2.01–2.05 Å
Ni ×4 at 0.2539 0.7480 0.7520; neighbours 6 O at 2.00–2.10 Å
Ni ×2 at 0.5000 0.2487 0.0000; neighbours 6 O at 1.88–2.06 Å
Ni ×2 at 0.5000 0.0825 0.5000; neighbours 6 O at 2.01–2.04 Å
Ni ×2 at 0.5000 0.9181 0.0000; neighbours 6 O at 1.87–1.93 Å
Ni ×2 at 0.5000 0.7489 0.5000; neighbours 6 O at 1.88–2.08 Å
O ×4 at 0.1453 0.9033 0.8894; neighbours 3 Ni at 1.90–2.00 Å, 3 Li at 2.07–2.20 Å
O ×4 at 0.6158 0.2491 0.3735; neighbours 2 Li at 2.00 Å, 4 Ni at 2.01–2.08 Å
O ×4 at 0.6064 0.0870 0.8873; neighbours 3 Ni at 1.88–2.10 Å, 3 Li at 2.01–2.19 Å
O ×4 at 0.6192 0.9037 0.3842; neighbours 4 Ni at 1.88–2.03 Å, 2 Li at 2.03–2.18 Å
O ×4 at 0.6130 0.7650 0.8825; neighbours 3 Ni at 1.87–2.06 Å, 3 Li at 2.00–2.17 Å
O ×4 at 0.1171 0.0946 0.3810; neighbours 4 Ni at 1.89–2.05 Å, 2 Li at 2.03–2.16 Å
Volume 199.5 Å³ per formula unit, formation energy -1.495 eV/atom

### Li13Ni15O28
Space group P-1 (No. 2), 56 atoms in the conventional cell
Cell: a = 7.518 Å, b = 8.079 Å, c = 8.758 Å, α = 103.28 °, β = 106.42 °, γ = 104.90 °
Li ×2 at 0.8605 0.0774 0.9256; neighbours 6 O at 2.02–2.23 Å
Li ×2 at 0.7969 0.8555 0.1451; neighbours 6 O at 2.04–2.20 Å
Li ×2 at 0.5738 0.2150 0.7794; neighbours 6 O at 1.98–2.31 Å
Li ×2 at 0.7149 0.6464 0.3564; neighbours 6 O at 2.03–2.23 Å
Li ×2 at 0.6493 0.4274 0.5701; neighbours 6 O at 2.01–2.27 Å
Li ×2 at 0.9291 0.2858 0.7118; neighbours 6 O at 2.02–2.13 Å
Li ×1 at 0.0000 0.5000 0.5000; neighbours 6 O at 2.08–2.14 Å
Ni ×2 at 0.8555 0.5669 0.9277; neighbours 6 O at 1.88–2.12 Å
Ni ×2 at 0.7863 0.3588 0.1456; neighbours 6 O at 1.88–2.08 Å
Ni ×2 at 0.5683 0.7129 0.7815; neighbours 6 O at 1.89–2.07 Å
Ni ×1 at 0.5000 0.0000 0.0000; neighbours 6 O at 1.99–2.03 Å
Ni ×2 at 0.7174 0.1399 0.3581; neighbours 6 O at 1.89–2.10 Å
Ni ×1 at 0.5000 0.5000 0.0000; neighbours 6 O at 1.88–2.05 Å
Ni ×2 at 0.6407 0.9310 0.5741; neighbours 6 O at 1.87–2.11 Å
Ni ×2 at 0.9263 0.7856 0.7156; neighbours 6 O at 2.01–2.07 Å
Ni ×1 at 0.0000 0.0000 0.5000; neighbours 6 O at 1.88–2.10 Å
O ×2 at 0.8392 0.7951 0.9201; neighbours 3 Ni at 1.89–2.07 Å, 3 Li at 2.05–2.23 Å
O ×2 at 0.8699 0.3409 0.9389; neighbours 3 Ni at 1.88–2.06 Å, 3 Li at 2.09–2.13 Å
O ×2 at 0.5775 0.4667 0.8083; neighbours 3 Ni at 1.90–2.07 Å, 3 Li at 1.98–2.27 Å
O ×2 at 0.7683 0.5856 0.1391; neighbours 3 Ni at 1.88–2.12 Å, 3 Li at 2.03–2.12 Å
O ×2 at 0.5522 0.9641 0.7817; neighbours 4 Ni at 1.89–2.09 Å, 2 Li at 2.00–2.13 Å
O ×2 at 0.7854 0.1232 0.1398; neighbours 4 Ni at 1.89–2.10 Å, 2 Li at 2.09–2.20 Å
O ×2 at 0.7021 0.3703 0.3532; neighbours 3 Ni at 1.89–2.08 Å, 3 Li at 2.02–2.20 Å
O ×2 at 0.7299 0.9100 0.3643; neighbours 3 Ni at 1.88–2.11 Å, 3 Li at 2.09–2.10 Å
O ×2 at 0.9100 0.0290 0.7076; neighbours 3 Ni at 1.87–2.10 Å, 3 Li at 2.02–2.04 Å
O ×2 at 0.4940 0.7446 0.9756; neighbours 4 Ni at 1.92–2.05 Å, 2 Li at 2.15–2.31 Å
O ×2 at 0.6294 0.1590 0.5624; neighbours 3 Ni at 1.88–2.06 Å, 3 Li at 2.04–2.12 Å
O ×2 at 0.6344 0.6965 0.5847; neighbours 3 Ni at 1.91–2.01 Å, 3 Li at 2.01–2.23 Å
O ×2 at 0.9422 0.5416 0.7229; neighbours 3 Ni at 1.88–2.06 Å, 3 Li at 2.02–2.09 Å
O ×2 at 0.9905 0.2302 0.4890; neighbours 3 Ni at 1.89–2.05 Å, 3 Li at 2.07–2.14 Å
Volume 466.1 Å³ per formula unit, formation energy -1.529 eV/atom

### LiNiO2
Space group P1 (No. 1), 20 atoms in the conventional cell
Cell: a = 4.959 Å, b = 5.726 Å, c = 6.391 Å, α = 103.31 °, β = 97.44 °, γ = 106.08 °
Li ×1 at 0.1981 0.4029 0.4033; neighbours 6 O at 2.01–2.19 Å
Li ×1 at 0.4021 0.7988 0.7921; neighbours 6 O at 1.99–2.23 Å
Li ×1 at 0.5970 0.1892 0.1916; neighbours 6 O at 1.97–2.25 Å
Li ×1 at 0.7942 0.6024 0.5974; neighbours 6 O at 2.01–2.18 Å
Li ×1 at 0.0122 0.0078 0.0131; neighbours 6 O at 1.98–2.27 Å
Ni ×1 at 0.6018 0.7043 0.1991; neighbours 6 O at 2.01–2.05 Å
Ni ×1 at 0.7970 0.0972 0.6007; neighbours 6 O at 2.02–2.05 Å
Ni ×1 at 0.0029 0.4993 0.9995; neighbours 6 O at 1.88–2.06 Å
Ni ×1 at 0.2020 0.9023 0.4008; neighbours 6 O at 1.86–1.92 Å
Ni ×1 at 0.3976 0.2953 0.7989; neighbours 6 O at 1.87–1.91 Å
O ×1 at 0.1204 0.9673 0.6896; neighbours 3 Ni at 1.90–2.02 Å, 3 Li at 2.03–2.18 Å
O ×1 at 0.1103 0.4428 0.7247; neighbours 3 Ni at 1.88–2.05 Å, 3 Li at 2.06–2.18 Å
O ×1 at 0.2941 0.8566 0.1246; neighbours 3 Ni at 1.86–2.05 Å, 3 Li at 1.98–2.23 Å
O ×1 at 0.2946 0.3574 0.0736; neighbours 3 Ni at 1.87–2.05 Å, 3 Li at 2.02–2.19 Å
O ×1 at 0.4821 0.7596 0.4904; neighbours 3 Ni at 1.89–2.02 Å, 3 Li at 1.99–2.11 Å
O ×1 at 0.4740 0.2314 0.5124; neighbours 3 Ni at 1.89–2.03 Å, 3 Li at 2.03–2.19 Å
O ×1 at 0.6929 0.6107 0.8927; neighbours 3 Ni at 1.89–2.05 Å, 3 Li at 2.01–2.27 Å
O ×1 at 0.6764 0.1589 0.8949; neighbours 3 Ni at 1.87–2.06 Å, 3 Li at 1.97–2.21 Å
O ×1 at 0.9299 0.5746 0.2921; neighbours 3 Ni at 1.89–2.04 Å, 3 Li at 2.01–2.25 Å
O ×1 at 0.9204 0.0411 0.3085; neighbours 3 Ni at 1.88–2.03 Å, 3 Li at 1.98–2.14 Å
Volume 33.2 Å³ per formula unit, formation energy -1.553 eV/atom

### Li2NiO3
Space group C2/m (No. 12), 24 atoms in the conventional cell
Cell: a = 4.837 Å, b = 8.367 Å, c = 4.931 Å, β = 109.35 °
Li ×4 at 0.5000 0.1627 0.5000; neighbours 6 O at 1.99–2.12 Å
Li ×2 at 0.0000 0.0000 0.5000; neighbours 6 O at 1.97–2.11 Å
Li ×2 at 0.5000 0.0000 0.0000; neighbours 6 O at 2.01 Å
Ni ×4 at 0.5000 0.3332 0.0000; neighbours 6 O at 1.87 Å
O ×8 at 0.7532 0.1785 0.2228; neighbours 2 Ni at 1.87 Å, 4 Li at 1.99–2.12 Å
O ×4 at 0.7805 0.0000 0.7737; neighbours 2 Ni at 1.88 Å, 4 Li at 1.97–2.07 Å
Volume 47.1 Å³ per formula unit, formation energy -1.662 eV/atom

---

# Relaxed crystal structure

Li4Ni5O10
Space group P1 (No. 1), 19 atoms in the conventional cell
Cell: a = 4.881 Å, b = 4.981 Å, c = 7.544 Å, α = 83.99 °, β = 72.11 °, γ = 71.41 °
Li ×1 at 0.1062 0.4961 0.7830; neighbours 6 O at 1.95–2.26 Å
Li ×1 at 0.4994 0.5012 0.9914; neighbours 6 O at 2.03–2.13 Å
Li ×1 at 0.8963 0.4951 0.2203; neighbours 6 O at 1.97–2.28 Å
Li ×1 at 0.2962 0.5013 0.4190; neighbours 6 O at 1.99–2.28 Å
Ni ×1 at 0.9933 0.0064 0.0010; neighbours 6 O at 1.85–1.90 Å
Ni ×1 at 0.6009 0.9993 0.7983; neighbours 6 O at 1.86–2.11 Å
Ni ×1 at 0.8026 0.9949 0.4032; neighbours 6 O at 1.99–2.07 Å
Ni ×1 at 0.2058 0.9948 0.5998; neighbours 6 O at 1.83–2.07 Å
Ni ×1 at 0.3999 0.0013 0.1956; neighbours 6 O at 1.84–1.93 Å
O ×1 at 0.4505 0.2086 0.6117; neighbours 3 Ni at 1.86–2.02 Å, 2 Li at 2.02–2.08 Å
O ×1 at 0.8526 0.2215 0.8131; neighbours 3 Ni at 1.85–2.07 Å, 2 Li at 2.04–2.07 Å
O ×1 at 0.2295 0.2299 0.0122; neighbours 3 Ni at 1.86–2.11 Å, 3 Li at 2.09–2.18 Å
O ×1 at 0.9677 0.7739 0.6028; neighbours 3 Ni at 1.83–2.02 Å, 2 Li at 1.95–1.99 Å
O ×1 at 0.6549 0.2187 0.1862; neighbours 3 Ni at 1.88–2.07 Å, 3 Li at 2.07–2.28 Å
O ×1 at 0.3183 0.7931 0.8163; neighbours 3 Ni at 1.86–1.96 Å, 2 Li at 2.03–2.13 Å
O ×1 at 0.0989 0.2145 0.3864; neighbours 3 Ni at 1.84–2.04 Å, 2 Li at 2.00–2.03 Å
O ×1 at 0.7341 0.7940 0.9973; neighbours 3 Ni at 1.89–1.93 Å, 3 Li at 2.13–2.28 Å
O ×1 at 0.1543 0.7837 0.1854; neighbours 3 Ni at 1.88–2.06 Å, 3 Li at 2.09–2.27 Å
O ×1 at 0.5381 0.7716 0.3770; neighbours 3 Ni at 1.84–2.06 Å, 2 Li at 1.97–2.00 Å
Volume 165.4 Å³ per formula unit, formation energy -1.447 eV/atom